Crystal structures of ZrN (computed, from a machine-learned potential, ±0.3 kcal/mol)

a) F-43m, 30.1 Å³ per formula unit, energy above the lowest 19.9 kcal/mol; a = 4.936 Å
   Zr (0.500, 0.500, 0.500): 4 N at 2.14 Å
   N (0.250, 0.250, 0.250): 4 Zr at 2.14 Å

b) Pm-3m, 22.3 Å³ per formula unit, energy above the lowest 42.5 kcal/mol; a = 2.813 Å
   Zr (0.500, 0.500, 0.500): 8 N at 2.44 Å
   N (0.000, 0.000, 0.000): 8 Zr at 2.44 Å

c) P6_3/mmc, 23.8 Å³ per formula unit, energy above the lowest 2.3 kcal/mol; a = 3.167 Å, c = 5.470 Å
   Zr (0.333, 0.667, 0.250): 6 N at 2.28 Å
   N (0.000, 0.000, 0.500): 6 Zr at 2.28 Å

d) P-6m2, 24.4 Å³ per formula unit, energy above the lowest 19.3 kcal/mol; a = 3.115 Å, c = 2.902 Å
   Zr (0.333, 0.667, 0.000): 6 N at 2.31 Å
   N (0.667, 0.333, 0.500): 6 Zr at 2.31 Å

e) P6_3/mmc, 24.7 Å³ per formula unit, energy above the lowest 17.6 kcal/mol; a = 3.174 Å, c = 5.658 Å
   Zr (0.000, 0.000, 0.000): 6 N at 2.32 Å
   N (0.667, 0.333, 0.750): 6 Zr at 2.32 Å

f) Fm-3m, 23.7 Å³ per formula unit, energy above the lowest 0.0 kcal/mol; a = 4.561 Å
   Zr (0.500, 0.000, 0.500): 6 N at 2.28 Å
   N (0.000, 0.000, 0.500): 6 Zr at 2.28 Å


Crystal structures of Na2ZrP2O11 (±7 meV/atom)

a) P1, 235.7 Å³ per formula unit, relative energy 4 meV/atom
   Na: 5 to 7 O at 2.21–3.01 Å
   Zr: 6 O at 2.01–2.10 Å
   P: 4 O at 1.49–1.56 Å
   O: 0 to 1 P at 1.49–1.56 Å, 0 to 1 Zr at 2.01–2.10 Å, 0 to 3 Na at 2.21–3.01 Å, 0 to 2 O at 1.20–1.27 Å

b) P1, 233.5 Å³ per formula unit, relative energy 0 meV/atom
   Na: 5 to 7 O at 2.19–2.97 Å
   Zr: 6 O at 2.00–2.11 Å
   P: 4 O at 1.49–1.56 Å
   O: 0 to 1 P at 1.49–1.56 Å, 0 to 1 Zr at 2.00–2.11 Å, 0 to 3 Na at 2.19–2.97 Å, 0 to 2 O at 1.20–1.27 Å


Relaxed crystal structures (±0.05 eV/atom)

### Na3Zr
Space group P2_1/m (No. 11), 8 atoms in the conventional cell
Cell: a = 7.215 Å, b = 4.867 Å, c = 7.388 Å, β = 106.84 °
Na ×2; neighbours 8 Na at 3.21–3.76 Å, 4 Zr at 3.33–3.92 Å
Na ×2; neighbours 9 Na at 3.29–3.93 Å, 4 Zr at 3.48–4.15 Å
Na ×2; neighbours 9 Na at 3.29–3.93 Å, 3 Zr at 3.33–3.71 Å
Zr ×2; neighbours 2 Zr at 2.70 Å, 11 Na at 3.33–4.15 Å
Volume 124.1 Å³ per formula unit, formation energy 0.493 eV/atom

---

### Na3Zr
Space group Pm-3m (No. 221), 4 atoms in the conventional cell
Cell: a = 4.897 Å
Na ×3; neighbours 8 Na at 3.46 Å, 4 Zr at 3.46 Å
Zr ×1; neighbours 12 Na at 3.46 Å
Volume 117.5 Å³ per formula unit, formation energy 0.791 eV/atom
Same arrangement of atoms: Ag3Hg, K3Mn, Sr3Zn, BaYb3


Crystal structures of NaMg14Zr (±10 kJ/mol)

1) P4/mmm, 369.7 Å³ per formula unit, relative energy 0.0 kJ/mol; a = 6.465 Å, c = 8.845 Å
   Na (0.500, 0.500, 0.000): 12 Mg at 3.23–3.25 Å
   Mg (0.000, 0.000, 0.500): 12 Mg at 3.11–3.23 Å
   Mg (0.500, 0.500, 0.500): 12 Mg at 3.23 Å
   Mg (0.500, 0.000, 0.000): 8 Mg at 3.19 Å, 2 Na at 3.23 Å, 2 Zr at 3.23 Å
   Mg (0.500, 0.000, 0.500): 12 Mg at 3.17–3.23 Å
   Mg (0.241, 0.759, 0.252): 10 Mg at 3.11–3.35 Å, 1 Zr at 3.13 Å, 1 Na at 3.25 Å
   Zr (0.000, 0.000, 0.000): 12 Mg at 3.13–3.23 Å

2) P-6m2, 368.0 Å³ per formula unit, relative energy 3.8 kJ/mol; a = 6.451 Å, c = 10.209 Å
   Na (0.667, 0.333, 0.500): 12 Mg at 3.19–3.23 Å
   Mg (0.671, 0.836, 0.000): 10 Mg at 3.11–3.27 Å, 2 Zr at 3.23 Å
   Mg (0.669, 0.835, 0.500): 10 Mg at 3.19–3.25 Å, 2 Na at 3.23 Å
   Mg (0.831, 0.169, 0.244): 1 Zr at 3.10 Å, 10 Mg at 3.11–3.27 Å, 1 Na at 3.19 Å
   Mg (0.333, 0.667, 0.248): 12 Mg at 3.15–3.23 Å
   Zr (0.667, 0.333, 0.000): 12 Mg at 3.10–3.23 Å


Crystal structures of Na3Zr (±7 meV/atom)

1) Pm-3m, 117.5 Å³ per formula unit, energy above the lowest 298 meV/atom
   Na: 8 Na at 3.46 Å, 4 Zr at 3.46 Å
   Zr: 12 Na at 3.46 Å
2) P2_1/m, 124.1 Å³ per formula unit, energy above the lowest 0 meV/atom
   Na: 8 Na at 3.21–3.76 Å, 4 Zr at 3.33–3.92 Å
   Na: 9 Na at 3.29–3.93 Å, 4 Zr at 3.48–4.15 Å
   Na: 9 Na at 3.29–3.93 Å, 3 Zr at 3.33–3.71 Å
   Zr: 2 Zr at 2.70 Å, 11 Na at 3.33–4.15 Å


Relaxed crystal structure (±0.7 kcal/mol per atom)

Na6MgZr7P12O48
Space group P1 (No. 1), 222 atoms in the conventional cell
Cell: a = 8.833 Å, b = 15.296 Å, c = 22.545 Å, α = 89.85 °, β = 89.96 °, γ = 89.95 °
Na: neighbours 5 to 7 O at 2.24–2.90 Å
Mg: neighbours 6 O at 1.96–2.24 Å
Zr: neighbours 6 O at 2.00–2.14 Å
P: neighbours 4 O at 1.49–1.56 Å
O: neighbours 1 P at 1.49–1.56 Å, 0 to 1 Zr at 2.00–2.14 Å, 0 to 3 Na at 2.24–2.90 Å, 0 to 1 Mg at 1.96–2.24 Å
Volume 1015.4 Å³ per formula unit, formation energy −5106 kcal/mol


### ZnZrNb2O8
Space group P2 (No. 3), 12 atoms in the conventional cell
Cell: a = 4.800 Å, b = 5.700 Å, c = 5.048 Å, β = 91.29 °
Zr ×1 at 0.5000 0.6780 0.5000
Nb ×1 at 0.0000 0.8260 0.0000
Nb ×1 at 0.0000 0.1892 0.5000
Zn ×1 at 0.5000 0.3007 0.0000
O ×2 at 0.2233 0.8920 0.6831
O ×2 at 0.7851 0.1040 0.8109
O ×2 at 0.2581 0.6200 0.1606
O ×2 at 0.7342 0.3870 0.3425
Volume 138.1 Å³ per formula unit, formation energy -809 kcal/mol


Crystal structures of Na3ZrNbSi3O12 (±7 meV/atom)

A) Cc, 258.9 Å³ per formula unit, relative energy 1 meV/atom; a = 15.631 Å, b = 9.035 Å, c = 22.003 Å, β = 90.4 °
   Na: 6 to 8 O at 2.31–3.03 Å
   Zr: 6 O at 1.96–2.15 Å
   Nb: 6 O at 1.88–2.08 Å
   Si: 4 O at 1.59–1.67 Å
   O: 1 Si at 1.59–1.67 Å, 0 to 1 Zr at 1.96–2.15 Å, 0 to 3 Na at 2.31–3.03 Å, 0 to 1 Nb at 1.88–2.08 Å

B) Cc, 258.8 Å³ per formula unit, relative energy 0 meV/atom; a = 15.596 Å, b = 9.044 Å, c = 8.953 Å, β = 125.0 °
   Na: 6 to 8 O at 2.32–3.03 Å
   Zr: 6 O at 1.97–2.14 Å
   Nb: 6 O at 1.89–2.07 Å
   Si: 4 O at 1.59–1.67 Å
   O: 1 Si at 1.59–1.67 Å, 0 to 1 Zr at 1.97–2.14 Å, 0 to 3 Na at 2.32–3.03 Å, 0 to 1 Nb at 1.89–2.07 Å